# Crystal structure (calculated, machine-learned potential, ±3 kJ/mol per atom)

### YbTaO4
Space group C2/c (No. 15), 24 atoms in the conventional cell
Cell: a = 6.897 Å, b = 10.796 Å, c = 5.015 Å, β = 130.73 °
Yb ×4 at 0.0000 0.8685 0.2500; neighbours 8 O at 2.25–2.42 Å
Ta ×4 at 0.5000 0.8981 0.2500; neighbours 6 O at 1.86–2.30 Å
O ×8 at 0.2446 0.5310 0.2191; neighbours 2 Ta at 1.95–2.30 Å, 2 Yb at 2.29–2.42 Å
O ×8 at 0.6596 0.7885 0.1601; neighbours 1 Ta at 1.86 Å, 2 Yb at 2.25–2.32 Å
Volume 70.7 Å³ per formula unit, formation energy -2005 kJ/mol